## Relaxed crystal structure (calculated, machine-learned potential, ±0.9 kcal/mol per atom)

Ba2UAs2O10
Space group P2_1/c (No. 14), 120 atoms in the conventional cell
Cell: a = 11.037 Å, b = 8.714 Å, c = 21.383 Å, β = 105.35 °
Ba ×4 at 0.0561 0.0156 0.2817; neighbours 10 O at 2.61–3.20 Å
Ba ×4 at 0.0130 0.2942 0.5552; neighbours 8 O at 2.63–3.09 Å
Ba ×4 at 0.4571 0.0013 0.2185; neighbours 10 O at 2.64–3.38 Å
Ba ×4 at 0.5430 0.2963 0.0629; neighbours 9 O at 2.65–3.24 Å
U ×4 at 0.7485 0.0974 0.3947; neighbours 6 O at 1.79–2.33 Å
U ×4 at 0.7501 0.9047 0.1283; neighbours 6 O at 1.79–2.30 Å
As ×4 at 0.2209 0.2214 0.7076; neighbours 4 O at 1.65–1.71 Å
As ×4 at 0.2694 0.7394 0.2702; neighbours 4 O at 1.65–1.71 Å
As ×4 at 0.6979 0.0344 0.9657; neighbours 4 O at 1.66–1.71 Å
As ×4 at 0.7877 0.9548 0.5499; neighbours 4 O at 1.66–1.70 Å
O ×4 at 0.1539 0.0825 0.6528; neighbours 1 As at 1.71 Å, 1 U at 2.29 Å, 2 Ba at 2.91–3.13 Å
O ×4 at 0.3345 0.7052 0.2072; neighbours 1 As at 1.71 Å, 1 U at 2.33 Å, 2 Ba at 2.89–3.01 Å
O ×4 at 0.3357 0.6000 0.3246; neighbours 1 As at 1.71 Å, 1 U at 2.30 Å, 2 Ba at 2.82–2.97 Å
O ×4 at 0.3761 0.2117 0.7306; neighbours 1 As at 1.65 Å, 2 Ba at 2.64–2.69 Å
O ×4 at 0.3229 0.9074 0.3035; neighbours 1 As at 1.67 Å, 3 Ba at 2.76–3.01 Å
O ×4 at 0.1553 0.1795 0.7697; neighbours 1 As at 1.71 Å, 1 U at 2.28 Å, 2 Ba at 2.86–2.91 Å
O ×4 at 0.1143 0.7308 0.2474; neighbours 1 As at 1.65 Å, 2 Ba at 2.61–2.71 Å
O ×4 at 0.8905 0.0180 0.1344; neighbours 1 U at 1.81 Å, 2 Ba at 2.93–3.20 Å
O ×4 at 0.6053 0.9866 0.3783; neighbours 1 U at 1.81 Å, 2 Ba at 2.85–3.38 Å
O ×4 at 0.8432 0.8033 0.5986; neighbours 1 As at 1.69 Å, 1 U at 2.26 Å, 1 Ba at 2.96 Å
O ×4 at 0.6318 0.9485 0.5234; neighbours 1 As at 1.66 Å, 2 Ba at 2.65 Å
O ×4 at 0.6446 0.0104 0.0330; neighbours 1 As at 1.71 Å, 1 U at 2.26 Å, 1 Ba at 2.87 Å
O ×4 at 0.1659 0.3914 0.6782; neighbours 1 As at 1.66 Å, 3 Ba at 2.85–3.24 Å
O ×4 at 0.6103 0.8005 0.1277; neighbours 1 U at 1.79 Å, 1 Ba at 3.38 Å
O ×4 at 0.8518 0.9999 0.9865; neighbours 1 As at 1.66 Å, 2 Ba at 2.63–2.67 Å
O ×4 at 0.8464 0.9486 0.4839; neighbours 1 As at 1.70 Å, 1 U at 2.32 Å, 1 Ba at 2.88 Å
O ×4 at 0.8901 0.2086 0.4120; neighbours 1 U at 1.79 Å, 1 Ba at 3.09 Å
O ×4 at 0.6162 0.9209 0.9073; neighbours 1 As at 1.66 Å, 2 Ba at 2.68–2.77 Å
O ×4 at 0.8382 0.1146 0.5924; neighbours 1 As at 1.67 Å, 3 Ba at 2.76–3.24 Å
O ×4 at 0.6684 0.2238 0.9477; neighbours 1 As at 1.71 Å, 1 U at 2.24 Å, 1 Ba at 3.19 Å
Volume 247.9 Å³ per formula unit, formation energy -922 kcal/mol